## Crystal structures (computed, ±1.2 kcal/mol per atom)

LiMnOF2
Space group Pnn2 (No. 34), 20 atoms in the conventional cell
Cell: a = 4.836 Å, b = 5.111 Å, c = 8.343 Å
Li ×2 at 0.5000 0.0000 0.7862; neighbours 4 F at 1.84–2.17 Å, 2 O at 2.11 Å
Li ×2 at 0.5000 0.5000 0.1848; neighbours 2 O at 1.96 Å, 4 F at 2.13–2.33 Å
Mn ×2 at 0.5000 0.0000 0.4275; neighbours 2 O at 1.85 Å, 4 F at 2.00–2.11 Å
Mn ×2 at 0.5000 0.5000 0.5936; neighbours 2 O at 1.86 Å, 4 F at 2.03–2.06 Å
O ×4 at 0.3146 0.1814 0.5864; neighbours 2 Mn at 1.85 Å, 2 Li at 1.96–2.11 Å
F ×4 at 0.2702 0.6503 0.4122; neighbours 2 Li at 1.84–2.33 Å, 2 Mn at 2.03–2.11 Å
F ×4 at 0.2705 0.1645 0.2554; neighbours 2 Mn at 2.00–2.06 Å, 2 Li at 2.13–2.17 Å
Volume 51.5 Å³ per formula unit, formation energy -300 kcal/mol

HoFeB4
Space group Pbam (No. 55), 24 atoms in the conventional cell
Cell: a = 5.864 Å, b = 11.342 Å, c = 3.357 Å
Ho ×4 at 0.3732 0.1502 0.5000; neighbours 14 B at 2.56–2.69 Å, 4 Fe at 2.97–3.05 Å, 5 Ho at 3.36–3.72 Å
Fe ×4 at 0.3670 0.4119 0.5000; neighbours 10 B at 2.19–2.27 Å, 3 Fe at 2.54–3.36 Å, 4 Ho at 2.97–3.05 Å
B ×4 at 0.1116 0.0462 0.0000; neighbours 3 B at 1.68–1.72 Å, 4 Fe at 2.26 Å, 2 Ho at 2.56 Å
B ×4 at 0.1385 0.4683 0.0000; neighbours 3 B at 1.71–1.79 Å, 2 Fe at 2.24 Å, 4 Ho at 2.65 Å
B ×4 at 0.0244 0.1908 0.0000; neighbours 3 B at 1.72–1.81 Å, 2 Fe at 2.24 Å, 4 Ho at 2.62–2.69 Å
B ×4 at 0.2170 0.3160 0.0000; neighbours 3 B at 1.79–1.81 Å, 2 Fe at 2.19 Å, 4 Ho at 2.65–2.68 Å
Volume 55.8 Å³ per formula unit, formation energy -90 kcal/mol